## Crystal structure (calculated, ±3 kJ/mol per atom)

### MnAs2N4S4F24
Space group P2_1/c (No. 14), 70 atoms in the conventional cell
Cell: a = 7.486 Å, b = 10.431 Å, c = 14.087 Å, β = 112.75 °
Mn ×2 at 0.0000 0.0000 0.5000; neighbours 4 N at 2.16–2.19 Å, 2 F at 2.18 Å
As ×4 at 0.2245 0.2384 0.9001; neighbours 6 F at 1.71–1.77 Å
S ×4 at 0.8564 0.1975 0.0588; neighbours 1 N at 1.40 Å, 3 F at 1.52 Å
S ×4 at 0.4614 0.4461 0.1912; neighbours 1 N at 1.40 Å, 3 F at 1.52 Å
N ×4 at 0.8980 0.3251 0.0448; neighbours 1 S at 1.40 Å, 1 Mn at 2.16 Å
N ×4 at 0.2712 0.4876 0.1360; neighbours 1 S at 1.40 Å, 1 Mn at 2.19 Å
F ×4 at 0.6073 0.0710 0.6411; neighbours 1 S at 1.52 Å
F ×4 at 0.7223 0.1165 0.9701; neighbours 1 S at 1.52 Å
F ×4 at 0.7019 0.7186 0.4691; neighbours 1 As at 1.72 Å
F ×4 at 0.1325 0.1086 0.4121; neighbours 1 As at 1.77 Å, 1 Mn at 2.18 Å
F ×4 at 0.3143 0.4087 0.3878; neighbours 1 As at 1.71 Å
F ×4 at 0.5938 0.5250 0.2821; neighbours 1 S at 1.52 Å
F ×4 at 0.7579 0.3335 0.6323; neighbours 1 S at 1.52 Å
F ×4 at 0.5050 0.3181 0.2475; neighbours 1 S at 1.52 Å
F ×4 at 0.0134 0.4039 0.5985; neighbours 1 S at 1.52 Å
F ×4 at 0.4423 0.3109 0.9196; neighbours 1 As at 1.72 Å
F ×4 at 0.9971 0.6736 0.6180; neighbours 1 As at 1.72 Å
F ×4 at 0.8506 0.7661 0.7293; neighbours 1 As at 1.71 Å
Volume 507.3 Å³ per formula unit, formation energy -5258 kJ/mol